# Crystal structures (computed, ±0.05 eV/atom)

### YbNdCd2
Space group Fm-3m (No. 225), 16 atoms in the conventional cell
Cell: a = 7.569 Å
Yb ×4 at 0.0000 0.5000 0.5000; neighbours 8 Cd at 3.28 Å, 6 Nd at 3.78 Å
Nd ×4 at 0.0000 0.5000 0.0000; neighbours 8 Cd at 3.28 Å, 6 Yb at 3.78 Å
Cd ×8 at 0.7500 0.2500 0.2500; neighbours 4 Nd at 3.28 Å, 4 Yb at 3.28 Å
Volume 108.4 Å³ per formula unit, formation energy -0.356 eV/atom
Same arrangement of atoms: NaSmTl2, Li2InBi, LiTmHg2, CaGdCd2

---

### Zn2Cr2O5
Space group Pbam (No. 55), 18 atoms in the conventional cell
Cell: a = 6.221 Å, b = 7.352 Å, c = 4.089 Å
Zn ×4 at 0.3863 0.8263 0.5000; neighbours 5 O at 1.97–2.15 Å
Cr ×4 at 0.2328 0.5939 0.0000; neighbours 6 O at 1.80–2.16 Å
O ×2 at 0.5000 0.5000 0.0000; neighbours 2 Cr at 1.80 Å
O ×4 at 0.1067 0.3455 0.0000; neighbours 3 Cr at 1.99–2.16 Å, 2 Zn at 2.05 Å
O ×4 at 0.3002 0.1094 0.5000; neighbours 3 Zn at 1.97–2.15 Å, 2 Cr at 2.06 Å
Volume 93.5 Å³ per formula unit, formation energy -1.883 eV/atom